Solid-state reactions, energies at 0 K (computed)

3 P2O5 + Gd2O3 → 2 GdP3O9
Formation energies (eV): P2O5 -15.773; Gd2O3 -19.061; GdP3O9 -36.879.
ΔE = 2×(-36.879) − 3×(-15.773) − 1×(-19.061) ≈ -7.38 ± 0.4 eV

ZnSe + Na2Se → Na2ZnSe2
Formation energies (eV): ZnSe -1.85; Na2Se -3.80; Na2ZnSe2 -5.67.
ΔE = 1×(-5.67) − 1×(-1.85) − 1×(-3.80) = -0.02 ± 0.15 eV

4 HgO + As2O3 → Hg4As2O7
Formation energies (eV): HgO -0.929; As2O3 -6.896; Hg4As2O7 -12.782.
ΔE = 1×(-12.782) − 4×(-0.929) − 1×(-6.896) ≈ -2.17 ± 0.2 eV

MnO + SO2 → MnSO3
Formation energies (eV): MnO -4.084; SO2 -3.513; MnSO3 -8.670.
ΔE = 1×(-8.670) − 1×(-4.084) − 1×(-3.513) ≈ -1.07 ± 0.11 eV